Crystal structures of KNa7V8O24 (calculated, ±30 kJ/mol)

A) P1, 432.6 Å³ per formula unit, energy above the lowest 275.2 kJ/mol; a = 7.483 Å, b = 7.533 Å, c = 7.676 Å, α = 90.0 °, β = 89.9 °, γ = 89.5 °
   K: 12 O at 2.66–2.82 Å
   Na: 10 to 12 O at 2.34–3.05 Å
   V: 6 O at 1.68–2.27 Å
   O: 2 V at 1.68–2.27 Å, 2 to 4 Na at 2.34–3.05 Å, 0 to 1 K at 2.66–2.82 Å

B) P2, 556.8 Å³ per formula unit, energy above the lowest 0.0 kJ/mol; a = 5.842 Å, b = 9.500 Å, c = 10.385 Å, β = 105.0 °
   K: 8 O at 2.63–3.04 Å
   Na: 6 O at 2.29–2.73 Å
   V: 4 O at 1.64–1.81 Å
   O: 1 to 2 V at 1.64–1.81 Å, 0 to 3 Na at 2.29–2.73 Å, 0 to 1 K at 2.63–3.04 Å

---

Crystal structures of KNaB2H8 (±1.9 kcal/mol)

A) R3, 126.0 Å³ per formula unit, relative energy 3.7 kcal/mol
   K: 12 H at 2.65–2.76 Å, 6 B at 3.16–3.27 Å
   Na: 9 H at 2.31–2.60 Å, 3 B at 3.00 Å
   B: 4 H at 1.22 Å, 3 Na at 3.00 Å, 3 K at 3.27 Å
   B: 4 H at 1.22 Å, 3 K at 3.16 Å
   H: 1 B at 1.22 Å, 1 Na at 2.31 Å, 1 K at 2.75 Å
   H: 1 B at 1.22 Å, 3 Na at 2.60 Å
   H: 1 B at 1.22 Å, 1 Na at 2.42 Å, 2 K at 2.75 Å
   H: 1 B at 1.22 Å, 3 K at 2.65 Å
B) P3m1, 129.6 Å³ per formula unit, relative energy 3.5 kcal/mol
   K: 15 H at 2.68–2.93 Å, 6 B at 2.95–3.40 Å
   Na: 9 H at 2.42 Å, 4 B at 2.53–2.90 Å
   B: 4 H at 1.22 Å, 1 Na at 2.53 Å, 3 K at 2.95 Å
   B: 4 H at 1.21 Å, 3 Na at 2.90 Å, 3 K at 3.40 Å
   H: 1 B at 1.22 Å, 3 K at 2.68 Å
   H: 1 B at 1.21 Å, 3 K at 2.82 Å
   H: 1 B at 1.23 Å, 2 Na at 2.43 Å, 1 K at 2.93 Å
   H: 1 B at 1.22 Å, 1 Na at 2.42 Å, 2 K at 2.84 Å
C) R-3m, 120.3 Å³ per formula unit, relative energy 0.0 kcal/mol
   K: 12 H at 2.72 Å, 6 B at 3.24 Å
   Na: 12 H at 2.38–2.64 Å, 6 B at 3.00 Å
   B: 4 H at 1.22 Å, 3 Na at 3.00 Å, 3 K at 3.24 Å
   H: 1 B at 1.22 Å, 3 Na at 2.64 Å
   H: 1 B at 1.22 Å, 1 Na at 2.38 Å, 2 K at 2.72 Å